# Crystal structures of OsSi (calculated, machine-learned potential, ±1.3 kJ/mol)

A) Pm-3m, 25.2 Å³ per formula unit, relative energy 7.9 kJ/mol
   Si: 8 Os at 2.54 Å
   Os: 8 Si at 2.54 Å, 6 Os at 2.93 Å

B) P2_13, 26.7 Å³ per formula unit, relative energy 0.0 kJ/mol
   Si: 7 Os at 2.37–2.75 Å
   Os: 7 Si at 2.37–2.75 Å, 6 Os at 2.91 Å

* * *

# Crystal structures of Sr2MgFeOsO6 (±7 meV/atom)

a) P1, 138.7 Å³ per formula unit, relative energy 0 meV/atom; a = 5.456 Å, b = 5.605 Å, c = 5.701 Å, α = 64.1 °, β = 62.3 °, γ = 79.6 °
   Sr: 8 to 9 O at 2.45–3.37 Å
   Mg: 5 O at 1.95–2.22 Å
   Fe: 5 O at 1.96–2.28 Å
   Os: 6 O at 1.95–2.10 Å
   O: 0 to 1 Mg at 1.95–2.22 Å, 1 Os at 1.95–2.10 Å, 2 to 3 Sr at 2.45–3.37 Å, 0 to 1 Fe at 1.96–2.28 Å
b) Immm, 158.2 Å³ per formula unit, relative energy 198 meV/atom; a = 5.536 Å, b = 5.633 Å, c = 10.144 Å
   Sr: 8 O at 2.65–3.12 Å
   Mg: 4 O at 1.97 Å
   Fe: 4 O at 1.93 Å
   Os: 6 O at 1.98–2.02 Å
   O: 0 to 1 Fe at 1.93 Å, 0 to 1 Mg at 1.97 Å, 1 Os at 1.98–2.02 Å, 2 to 4 Sr at 2.65–3.12 Å

* * *

# Crystal structures of Sr3Os2H5O8 (±3 kcal/mol)

a) P-1, 243.9 Å³ per formula unit, energy above the lowest 0.0 kcal/mol
   Sr: 0 to 4 H at 2.38–2.78 Å, 5 to 8 O at 2.40–3.28 Å
   H: 0 to 1 Os at 1.61–1.71 Å, 0 to 1 Sr at 2.38–2.78 Å, 0 to 1 O at 0.97 Å
   Os: 2 H at 1.61–1.71 Å, 4 O at 1.74–2.19 Å
   O: 0 to 1 H at 0.97 Å, 1 Os at 1.74–2.19 Å, 1 to 3 Sr at 2.40–3.28 Å
b) P-1, 264.1 Å³ per formula unit, energy above the lowest 11.6 kcal/mol
   Sr: 6 O at 2.36–2.77 Å, 0 to 1 H at 2.36–2.75 Å
   H: 0 to 1 Os at 1.62–1.67 Å, 0 to 1 Sr at 2.36–2.75 Å, 0 to 1 O at 0.98–1.01 Å
   Os: 1 to 2 H at 1.62–1.67 Å, 3 to 5 O at 1.78–2.23 Å
   O: 0 to 2 H at 0.98–1.01 Å, 1 Os at 1.78–2.23 Å, 1 to 3 Sr at 2.36–2.77 Å, 0 to 1 O at 1.52 Å

* * *

# Crystal structures of SrOsO3 (±7 meV/atom)

a) Pnma, 60.8 Å³ per formula unit, energy above the lowest 0 meV/atom; a = 5.543 Å, b = 7.861 Å, c = 5.578 Å
   Sr (0.474, 0.750, 0.004): 12 O at 2.47–3.23 Å
   Os (0.000, 0.000, 0.000): 6 O at 2.00 Å
   O (0.005, 0.750, 0.938): 2 Os at 2.00 Å, 4 Sr at 2.47–3.12 Å
   O (0.717, 0.968, 0.217): 2 Os at 2.00 Å, 4 Sr at 2.48–3.23 Å
b) Pm-3m, 61.2 Å³ per formula unit, energy above the lowest 32 meV/atom; a = 3.941 Å
   Sr (0.000, 0.000, 0.000): 12 O at 2.79 Å
   Os (0.500, 0.500, 0.500): 6 O at 1.97 Å
   O (0.500, 0.500, 0.000): 2 Os at 1.97 Å, 4 Sr at 2.79 Å

* * *

# Crystal structures of TaOs3

a) Pm-3m, 59.2 Å³ per formula unit, energy above the lowest 1 meV/atom; a = 3.897 Å
   Ta (0.000, 0.000, 0.000): 12 Os at 2.76 Å, 6 Ta at 3.90 Å
   Os (0.000, 0.500, 0.500): 8 Os at 2.76 Å, 4 Ta at 2.76 Å
b) P6_3/mmc, 59.2 Å³ per formula unit, energy above the lowest 0 meV/atom; a = 5.556 Å, c = 4.432 Å
   Ta (0.667, 0.333, 0.250): 12 Os at 2.74–2.78 Å, 6 Ta at 3.90 Å
   Os (0.330, 0.165, 0.750): 8 Os at 2.73–2.80 Å, 4 Ta at 2.74–2.78 Å
c) P-6m2, 59.4 Å³ per formula unit, energy above the lowest 167 meV/atom; a = 2.761 Å, c = 8.997 Å
   Ta (0.000, 0.000, 0.000): 6 Ta at 2.76 Å, 6 Os at 2.86 Å
   Os (0.000, 0.000, 0.500): 12 Os at 2.65–2.76 Å
   Os (0.667, 0.333, 0.264): 9 Os at 2.65–2.76 Å, 3 Ta at 2.86 Å

* * *

# Relaxed crystal structure (±0.05 eV per atom)

### TaOs2In
Space group I-4m2 (No. 119), 8 atoms in the conventional cell
Cell: a = 3.853 Å, c = 8.620 Å
Ta ×2; neighbours 8 Os at 2.72–2.89 Å, 4 In at 2.89 Å, 4 Ta at 3.85 Å
In ×2; neighbours 8 Os at 2.72–2.89 Å, 4 Ta at 2.89 Å
Os ×2; neighbours 4 In at 2.72 Å, 4 Os at 2.89 Å, 4 Ta at 2.89 Å
Os ×2; neighbours 4 Ta at 2.72 Å, 4 In at 2.89 Å, 4 Os at 2.89 Å
Volume 64.0 Å³ per formula unit, formation energy 0.60 eV per formula unit
Same arrangement of atoms: YPd2Au, ScIr2Zn, YPd2Ag

* * *

# Ta2MOs in Fm-3m (No. 225): M = Nb, Mo, Tc and Ru (±0.05 eV/atom)

compound: Ta2NbOs, Ta2MoOs, Ta2TcOs, Ta2RuOs
a (Å): 6.419, 6.359, 6.318, 6.311
M–Ta distance (Å): 2.78, 2.75, 2.74, 2.73
energy of formation (eV/atom): -0.344, -0.421, -0.455, -0.302

* * *

# Relaxed crystal structures (±1.2 kcal/mol per atom)

### Tb3OsO7
Space group Cmcm (No. 63), 44 atoms in the conventional cell
Cell: a = 10.492 Å, b = 7.253 Å, c = 7.368 Å
Tb ×4 at 0.0000 0.0000 0.5000; neighbours 8 O at 2.31–2.61 Å
Tb ×8 at 0.2252 0.7031 0.7500; neighbours 7 O at 2.21–2.50 Å
Os ×4 at 0.0000 0.5000 0.5000; neighbours 6 O at 1.96 Å
O ×16 at 0.1284 0.6936 0.4621; neighbours 1 Os at 1.97 Å, 3 Tb at 2.32–2.61 Å
O ×8 at 0.6320 0.4761 0.7500; neighbours 4 Tb at 2.21–2.31 Å
O ×4 at 0.0000 0.5904 0.7500; neighbours 2 Os at 1.96 Å, 2 Tb at 2.50 Å
Volume 140.2 Å³ per formula unit, formation energy -771 kcal/mol

### Na2Zr2Si3Ge2S3O24
Space group P1 (No. 1), 108 atoms in the conventional cell
Cell: a = 8.522 Å, b = 8.631 Å, c = 22.432 Å, α = 91.75 °, β = 90.20 °, γ = 119.49 °
Na: neighbours 5 to 6 O at 2.16–2.99 Å
Zr: neighbours 6 O at 1.94–2.35 Å
Si: neighbours 4 O at 1.59–1.66 Å
Ge: neighbours 4 to 6 O at 1.70–2.18 Å
S: neighbours 4 O at 1.41–1.53 Å
O: neighbours 0 to 1 Si at 1.59–1.66 Å, 0 to 1 Ge at 1.70–2.18 Å, 0 to 1 S at 1.41–1.53 Å, 0 to 2 Na at 2.16–2.99 Å, 0 to 1 Zr at 1.94–2.35 Å
Volume 478.4 Å³ per formula unit, formation energy -1997 kcal/mol

### CaGe3
Space group I4/mmm (No. 139), 32 atoms in the conventional cell
Cell: a = 7.634 Å, c = 11.223 Å
Ca ×4 at 0.0000 0.0000 0.8339; neighbours 12 Ge at 3.14–3.46 Å, 5 Ca at 3.73–3.93 Å
Ca ×4 at 0.0000 0.5000 0.7500; neighbours 12 Ge at 3.08–3.17 Å, 4 Ca at 3.93 Å
Ge ×8 at 0.5000 0.8330 0.5000; neighbours 5 Ge at 2.55–2.75 Å, 4 Ca at 3.08–3.15 Å
Ge ×16 at 0.3165 0.3165 0.8829; neighbours 5 Ge at 2.63–2.80 Å, 4 Ca at 3.14–3.46 Å
Volume 81.8 Å³ per formula unit, formation energy -22 kcal/mol